Relaxed crystal structures (computed, from a machine-learned potential, ±0.05 eV per atom)

Cd3Sc2Ge3O12
Space group Ia-3d (No. 230), 160 atoms in the conventional cell
Cell: a = 12.399 Å
Sc ×16 at 0.7500 0.2500 0.2500
Cd ×24 at 0.6250 0.0000 0.2500
Ge ×24 at 0.3750 0.5000 0.7500
O ×96 at 0.2162 0.5942 0.1968
Volume 238.3 Å³ per formula unit, formation energy -47.48 eV per formula unit
Same arrangement of atoms: Mg3Ga2Ge3O12, Ca3Y2Si3O12, Eu3Sc2Al3O12, Zn3Co2Si3O12

Ba2Y5Cl19
Space group P2_1 (No. 4), 52 atoms in the conventional cell
Cell: a = 8.327 Å, b = 7.220 Å, c = 27.333 Å, β = 95.62 °
Ba ×2 at 0.7034 0.7757 0.7513
Ba ×2 at 0.7782 0.7514 0.1806
Y ×2 at 0.6718 0.2827 0.9756
Y ×2 at 0.6738 0.2116 0.5484
Y ×2 at 0.6881 0.7528 0.3232
Y ×2 at 0.8927 0.7706 0.8932
Y ×2 at 0.0446 0.7380 0.6033
Cl ×2 at 0.5508 0.6151 0.9793
Cl ×2 at 0.3779 0.9824 0.7414
Cl ×2 at 0.5898 0.1824 0.6407
Cl ×2 at 0.4638 0.4443 0.7506
Cl ×2 at 0.5426 0.5194 0.5105
Cl ×2 at 0.8212 0.9667 0.9690
Cl ×2 at 0.4898 0.7199 0.1074
Cl ×2 at 0.9096 0.4356 0.9326
Cl ×2 at 0.6037 0.7243 0.8540
Cl ×2 at 0.7630 0.8724 0.5727
Cl ×2 at 0.9501 0.7926 0.2832
Cl ×2 at 0.6774 0.0697 0.3714
Cl ×2 at 0.9888 0.7957 0.6924
Cl ×2 at 0.8979 0.1875 0.4891
Cl ×2 at 0.8946 0.4169 0.5992
Cl ×2 at 0.8072 0.5598 0.4006
Cl ×2 at 0.9980 0.0964 0.1821
Cl ×2 at 0.1953 0.8375 0.9310
Cl ×2 at 0.8998 0.0509 0.8305
Volume 817.7 Å³ per formula unit, formation energy -68.75 eV per formula unit

TbCoGa5
Space group P4/mmm (No. 123), 7 atoms in the conventional cell
Cell: a = 4.182 Å, c = 6.768 Å
Tb ×1 at 0.5000 0.5000 0.0000
Ga ×4 at 0.5000 0.0000 0.3100
Ga ×1 at 0.0000 0.0000 0.0000
Co ×1 at 0.5000 0.5000 0.5000
Volume 118.4 Å³ per formula unit, formation energy -3.76 eV per formula unit
Same arrangement of atoms: ErRhIn5, TmCoGa5, UCoGa5, UFeGa5